# Relaxed crystal structures (calculated, from a machine-learned potential, ±0.05 eV per atom)

### H4BO2F3
Space group P2_1/c (No. 14), 40 atoms in the conventional cell
Cell: a = 5.449 Å, b = 7.262 Å, c = 8.655 Å, β = 90.67 °
B ×4; neighbours 3 F at 1.37–1.40 Å, 1 O at 1.51 Å
H ×4; neighbours 1 O at 1.00 Å
H ×4; neighbours 1 O at 1.00 Å
H ×4; neighbours 1 O at 0.97 Å
H ×4; neighbours 1 O at 0.97 Å
O ×4; neighbours 2 H at 1.00 Å, 1 B at 1.51 Å
O ×4; neighbours 2 H at 0.97 Å
F ×4; neighbours 1 B at 1.37 Å
F ×4; neighbours 1 B at 1.38 Å
F ×4; neighbours 1 B at 1.40 Å
Volume 85.6 Å³ per formula unit, formation energy -19.61 eV per formula unit

### H2BOF3
Space group P2_1/c (No. 14), 28 atoms in the conventional cell
Cell: a = 4.701 Å, b = 7.794 Å, c = 8.351 Å, β = 117.37 °
B ×4; neighbours 3 F at 1.37–1.39 Å, 1 O at 1.52 Å
H ×4; neighbours 1 O at 0.98 Å
H ×4; neighbours 1 O at 0.98 Å
O ×4; neighbours 2 H at 0.98 Å, 1 B at 1.52 Å
F ×4; neighbours 1 B at 1.37 Å
F ×4; neighbours 1 B at 1.39 Å
F ×4; neighbours 1 B at 1.38 Å
Volume 67.9 Å³ per formula unit, formation energy -16.08 eV per formula unit

### Zn8H3B4O15F
Space group P1 (No. 1), 31 atoms in the conventional cell
Cell: a = 4.930 Å, b = 8.291 Å, c = 9.670 Å, α = 78.44 °, β = 89.92 °, γ = 89.94 °
Zn ×1; neighbours 4 O at 1.94–1.98 Å
Zn ×1; neighbours 3 O at 1.93–1.96 Å, 1 F at 1.93 Å
Zn ×1; neighbours 4 O at 1.93–1.98 Å
Zn ×1; neighbours 4 O at 1.91–2.00 Å
Zn ×1; neighbours 4 O at 1.94–1.97 Å
Zn ×1; neighbours 3 O at 1.92 Å, 1 F at 1.94 Å
Zn ×1; neighbours 4 O at 1.94 Å
Zn ×1; neighbours 4 O at 1.92–1.97 Å
B ×1; neighbours 3 O at 1.37 Å
B ×1; neighbours 3 O at 1.37 Å
B ×1; neighbours 3 O at 1.37 Å
B ×1; neighbours 3 O at 1.37 Å
H ×1; neighbours 1 O at 0.97 Å
H ×1; neighbours 1 O at 0.97 Å
H ×1; neighbours 1 O at 0.97 Å
O ×1; neighbours 1 B at 1.37 Å, 2 Zn at 1.92–1.94 Å
O ×1; neighbours 1 B at 1.37 Å, 2 Zn at 1.94 Å
O ×1; neighbours 1 B at 1.37 Å, 2 Zn at 1.94 Å
O ×1; neighbours 1 B at 1.37 Å, 2 Zn at 1.93 Å
O ×1; neighbours 1 B at 1.37 Å, 2 Zn at 1.95 Å
O ×1; neighbours 1 B at 1.37 Å, 2 Zn at 1.93–1.97 Å
O ×1; neighbours 1 B at 1.38 Å, 2 Zn at 1.93–1.97 Å
O ×1; neighbours 1 B at 1.38 Å, 2 Zn at 1.93 Å
O ×1; neighbours 1 B at 1.37 Å, 2 Zn at 1.95–1.98 Å
O ×1; neighbours 1 B at 1.38 Å, 2 Zn at 1.95 Å
O ×1; neighbours 1 B at 1.37 Å, 2 Zn at 1.94–1.98 Å
O ×1; neighbours 1 B at 1.37 Å, 2 Zn at 1.95–2.00 Å
O ×1; neighbours 1 H at 0.97 Å, 2 Zn at 1.94 Å
O ×1; neighbours 1 H at 0.97 Å, 2 Zn at 1.91 Å
O ×1; neighbours 1 H at 0.97 Å, 2 Zn at 1.94 Å
F ×1; neighbours 2 Zn at 1.93 Å
Volume 387.2 Å³ per formula unit, formation energy -63.91 eV per formula unit

### Zn8H3B4O15F
Space group P2_1 (No. 4), 62 atoms in the conventional cell
Cell: a = 6.939 Å, b = 4.928 Å, c = 22.811 Å, β = 98.70 °
Zn ×2; neighbours 4 O at 1.94–1.96 Å
Zn ×2; neighbours 4 O at 1.94–1.96 Å
Zn ×2; neighbours 4 O at 1.94–1.99 Å
Zn ×2; neighbours 4 O at 1.94–1.99 Å
Zn ×2; neighbours 1 F at 1.89 Å, 3 O at 1.93–1.97 Å
Zn ×2; neighbours 4 O at 1.94–1.98 Å
Zn ×2; neighbours 1 F at 1.91 Å, 3 O at 1.92–1.94 Å
Zn ×2; neighbours 4 O at 1.94–1.96 Å
B ×2; neighbours 3 O at 1.37 Å
B ×2; neighbours 3 O at 1.37 Å
B ×2; neighbours 3 O at 1.37 Å
B ×2; neighbours 3 O at 1.37 Å
H ×2; neighbours 1 O at 0.97 Å
H ×2; neighbours 1 O at 0.97 Å
H ×2; neighbours 1 O at 0.97 Å
O ×2; neighbours 1 B at 1.38 Å, 2 Zn at 1.94 Å
O ×2; neighbours 1 B at 1.37 Å, 2 Zn at 1.93–1.96 Å
O ×2; neighbours 1 B at 1.37 Å, 2 Zn at 1.94–1.96 Å
O ×2; neighbours 1 B at 1.37 Å, 2 Zn at 1.94–1.96 Å
O ×2; neighbours 1 B at 1.37 Å, 2 Zn at 1.95–1.99 Å
O ×2; neighbours 1 B at 1.37 Å, 2 Zn at 1.95–1.99 Å
O ×2; neighbours 1 B at 1.37 Å, 2 Zn at 1.95–1.97 Å
O ×2; neighbours 1 B at 1.37 Å, 2 Zn at 1.94–1.98 Å
O ×2; neighbours 1 B at 1.37 Å, 2 Zn at 1.94 Å
O ×2; neighbours 1 B at 1.37 Å, 2 Zn at 1.92–1.94 Å
O ×2; neighbours 1 B at 1.37 Å, 2 Zn at 1.94 Å
O ×2; neighbours 1 B at 1.37 Å, 2 Zn at 1.94 Å
O ×2; neighbours 1 H at 0.97 Å, 2 Zn at 1.94 Å
O ×2; neighbours 1 H at 0.97 Å, 2 Zn at 1.95 Å
O ×2; neighbours 1 H at 0.97 Å, 2 Zn at 1.94 Å
F ×2; neighbours 2 Zn at 1.89–1.91 Å
Volume 385.5 Å³ per formula unit, formation energy -63.96 eV per formula unit

### PrHB2F10
Space group P2_1/m (No. 11), 28 atoms in the conventional cell
Cell: a = 7.155 Å, b = 5.871 Å, c = 8.721 Å, β = 113.37 °
Pr ×2; neighbours 9 F at 2.24–2.51 Å
B ×2; neighbours 4 F at 1.38–1.40 Å
B ×2; neighbours 4 F at 1.35–1.41 Å
H ×2; neighbours 1 F at 0.95 Å
F ×2; neighbours 1 B at 1.38 Å
F ×2; neighbours 1 B at 1.39 Å, 1 Pr at 2.49 Å
F ×2; neighbours 1 B at 1.35 Å
F ×4; neighbours 1 B at 1.40 Å, 1 Pr at 2.46 Å
F ×2; neighbours 1 H at 0.95 Å, 1 Pr at 2.50 Å
F ×2; neighbours 1 B at 1.41 Å, 1 Pr at 2.51 Å
F ×4; neighbours 1 B at 1.41 Å, 1 Pr at 2.44 Å
F ×2; neighbours 2 Pr at 2.24 Å
Volume 168.2 Å³ per formula unit, formation energy -45.95 eV per formula unit

### Ho5B2O6F9
Space group C2/c (No. 15), 88 atoms in the conventional cell
Cell: a = 20.337 Å, b = 6.064 Å, c = 8.214 Å, β = 100.19 °
Ho ×8; neighbours 5 F at 2.21–2.39 Å, 4 O at 2.32–2.55 Å
Ho ×8; neighbours 6 F at 2.23–2.84 Å, 3 O at 2.31–2.42 Å
Ho ×4; neighbours 5 F at 2.30–2.56 Å, 4 O at 2.32–2.34 Å
B ×8; neighbours 3 O at 1.37–1.39 Å
O ×8; neighbours 1 B at 1.37 Å, 3 Ho at 2.31–2.55 Å
O ×8; neighbours 1 B at 1.39 Å, 3 Ho at 2.32–2.42 Å
O ×8; neighbours 1 B at 1.38 Å, 3 Ho at 2.31–2.48 Å
F ×8; neighbours 3 Ho at 2.26–2.33 Å
F ×8; neighbours 3 Ho at 2.25–2.39 Å
F ×4; neighbours 3 Ho at 2.30–2.48 Å
F ×8; neighbours 3 Ho at 2.21–2.84 Å
F ×8; neighbours 3 Ho at 2.23–2.56 Å
Volume 249.3 Å³ per formula unit, formation energy -87.34 eV per formula unit

---

# Relaxed crystal structures (±0.03 eV/atom)

### KB6F6
Space group C2/c (No. 15), 104 atoms in the conventional cell
Cell: a = 8.184 Å, b = 14.136 Å, c = 11.263 Å, β = 93.39 °
K ×4 at 0.5000 0.8319 0.2500
K ×4 at 0.0000 0.0000 0.5000
B ×8 at 0.5340 0.1701 0.4021
B ×8 at 0.5717 0.0687 0.3128
B ×8 at 0.6983 0.1701 0.3034
B ×8 at 0.5714 0.2721 0.3135
B ×8 at 0.3672 0.2335 0.3287
B ×8 at 0.3665 0.1074 0.3294
F ×8 at 0.5634 0.1687 0.5229
F ×8 at 0.6361 0.9860 0.3608
F ×8 at 0.3610 0.6654 0.3437
F ×8 at 0.6226 0.3581 0.3600
F ×8 at 0.7604 0.7886 0.3882
F ×8 at 0.2543 0.0557 0.3883
Volume 162.6 Å³ per formula unit, formation energy -1.990 eV/atom

### KBF4
Space group Pnma (No. 62), 24 atoms in the conventional cell
Cell: a = 8.522 Å, b = 5.358 Å, c = 6.920 Å
K ×4 at 0.6831 0.2500 0.8409
B ×4 at 0.0649 0.2500 0.1892
F ×8 at 0.4211 0.5378 0.8066
F ×4 at 0.9193 0.2500 0.0999
F ×4 at 0.1854 0.2500 0.0536
Volume 79.0 Å³ per formula unit, formation energy -3.283 eV/atom

### KBOF2
Space group P2_1/c (No. 14), 60 atoms in the conventional cell
Cell: a = 9.647 Å, b = 6.886 Å, c = 14.954 Å, β = 128.42 °
K ×4 at 0.7128 0.5665 0.9169
K ×4 at 0.6539 0.7132 0.6467
K ×4 at 0.8992 0.0951 0.0696
B ×4 at 0.6560 0.2313 0.6344
B ×4 at 0.2883 0.8942 0.1922
B ×4 at 0.0844 0.6483 0.1755
O ×4 at 0.6449 0.0786 0.6935
O ×4 at 0.8029 0.3590 0.7036
O ×4 at 0.1457 0.7602 0.1260
F ×4 at 0.0519 0.4516 0.1316
F ×4 at 0.5074 0.6564 0.4294
F ×4 at 0.2301 0.0821 0.1351
F ×4 at 0.4273 0.6622 0.6867
F ×4 at 0.9098 0.7823 0.6308
F ×4 at 0.3416 0.8481 0.4541
Volume 64.8 Å³ per formula unit, formation energy -3.052 eV/atom

### Li2B3O4F3
Space group P2_12_12_1 (No. 19), 48 atoms in the conventional cell
Cell: a = 4.812 Å, b = 8.715 Å, c = 12.202 Å
Li ×4 at 0.0875 0.1446 0.1026
Li ×4 at 0.8293 0.7107 0.9296
B ×4 at 0.4095 0.8208 0.8401
B ×4 at 0.5951 0.0331 0.9625
B ×4 at 0.4833 0.0805 0.7687
O ×4 at 0.5260 0.8755 0.9427
O ×4 at 0.5460 0.1354 0.8708
O ×4 at 0.4417 0.9279 0.7507
O ×4 at 0.4571 0.1743 0.6804
F ×4 at 0.4409 0.0870 0.0548
F ×4 at 0.8781 0.0465 0.9945
F ×4 at 0.1174 0.7937 0.8530
Volume 127.9 Å³ per formula unit, formation energy -2.927 eV/atom

### Mg3BO3F3
Space group P6_3/m (No. 176), 20 atoms in the conventional cell
Cell: a = 8.767 Å, c = 3.077 Å
Mg ×6 at 0.0294 0.6631 0.7500
B ×2 at 0.6667 0.3333 0.7500
O ×6 at 0.8459 0.3959 0.7500
F ×6 at 0.7900 0.0902 0.2500
Volume 102.4 Å³ per formula unit, formation energy -3.449 eV/atom

### Mg2BO3F
Space group Pnma (No. 62), 28 atoms in the conventional cell
Cell: a = 9.295 Å, b = 3.081 Å, c = 9.371 Å
Mg ×4 at 0.1019 0.2500 0.1812
Mg ×4 at 0.8661 0.7500 0.4298
B ×4 at 0.3268 0.7500 0.3701
O ×4 at 0.7570 0.2500 0.7520
O ×4 at 0.9716 0.7500 0.1430
O ×4 at 0.7391 0.2500 0.4972
F ×4 at 0.0080 0.2500 0.3903
Volume 67.1 Å³ per formula unit, formation energy -3.224 eV/atom

### BNF8
Space group P-42_1m (No. 113), 40 atoms in the conventional cell
Cell: a = 9.720 Å, c = 5.100 Å
B ×4 at 0.7434 0.7566 0.6049
N ×2 at 0.5000 0.5000 0.0000
N ×2 at 0.5000 0.0000 0.9570
F ×8 at 0.4462 0.4049 0.1483
F ×4 at 0.5776 0.9224 0.1038
F ×4 at 0.5773 0.0773 0.8089
F ×8 at 0.7775 0.8885 0.6942
F ×4 at 0.7440 0.7560 0.3317
F ×4 at 0.8384 0.6616 0.7001
Volume 120.5 Å³ per formula unit, formation energy -1.512 eV/atom

### BNF4
Space group P1 (No. 1), 24 atoms in the conventional cell
Cell: a = 5.995 Å, b = 6.965 Å, c = 9.304 Å, α = 89.93 °, β = 83.06 °, γ = 89.67 °
B ×1 at 0.6629 0.4964 0.8370
B ×1 at 0.6939 0.0281 0.6397
B ×1 at 0.1959 0.4731 0.1404
B ×1 at 0.1615 0.0028 0.3374
N ×1 at 0.6761 0.6786 0.4340
N ×1 at 0.6555 0.0564 0.0708
N ×1 at 0.1574 0.4389 0.5737
N ×1 at 0.1751 0.8239 0.9330
F ×1 at 0.7227 0.5977 0.9435
F ×1 at 0.7962 0.1069 0.5211
F ×1 at 0.2992 0.3934 0.0222
F ×1 at 0.2206 0.9013 0.4445
F ×1 at 0.7441 0.3219 0.8133
F ×1 at 0.8099 0.9244 0.7216
F ×1 at 0.3114 0.5748 0.2231
F ×1 at 0.2428 0.1766 0.3135
F ×1 at 0.0623 0.5832 0.6512
F ×1 at 0.4777 0.0510 0.6723
F ×1 at 0.6724 0.4906 0.4418
F ×1 at 0.0258 0.9328 0.2511
F ×1 at 0.9794 0.4533 0.1719
F ×1 at 0.5609 0.9144 0.1503
F ×1 at 0.5264 0.5675 0.7510
F ×1 at 0.1700 0.0119 0.9416
Volume 96.4 Å³ per formula unit, formation energy -1.619 eV/atom